Relaxed crystal structures (calculated, from a machine-learned potential, ±0.05 eV/atom)

Dy6Pt3Ga19
Space group Cm (No. 8), 56 atoms in the conventional cell
Cell: a = 15.711 Å, b = 4.175 Å, c = 15.708 Å, β = 101.53 °
Dy ×2; neighbours 14 Ga at 3.15–3.47 Å, 2 Pt at 3.49 Å, 4 Dy at 3.91–4.17 Å
Dy ×2; neighbours 12 Ga at 3.10–3.19 Å, 4 Pt at 3.47–3.54 Å, 4 Dy at 3.87–4.17 Å
Dy ×2; neighbours 14 Ga at 3.01–3.74 Å, 2 Pt at 3.07–3.12 Å, 4 Dy at 3.91–4.35 Å
Dy ×2; neighbours 15 Ga at 3.03–3.76 Å, 1 Pt at 3.06 Å, 4 Dy at 3.89–4.39 Å
Dy ×2; neighbours 15 Ga at 3.03–3.78 Å, 1 Pt at 3.07 Å, 4 Dy at 3.92–4.39 Å
Dy ×2; neighbours 14 Ga at 3.01–3.72 Å, 2 Pt at 3.09–3.11 Å, 4 Dy at 3.87–4.35 Å
Ga ×2; neighbours 2 Pt at 2.60 Å, 4 Ga at 2.63–2.72 Å, 4 Dy at 3.09–3.64 Å
Ga ×2; neighbours 4 Ga at 2.60–2.69 Å, 2 Pt at 2.64 Å, 4 Dy at 3.13–3.54 Å
Ga ×2; neighbours 6 Ga at 2.59–2.90 Å, 4 Dy at 3.07–3.49 Å
Ga ×2; neighbours 4 Ga at 2.61–2.69 Å, 2 Pt at 2.61 Å, 4 Dy at 3.09–3.61 Å
Ga ×2; neighbours 6 Ga at 2.59–2.90 Å, 4 Dy at 3.07–3.52 Å
Ga ×2; neighbours 4 Ga at 2.61–2.68 Å, 2 Pt at 2.63 Å, 4 Dy at 3.09–3.59 Å
Ga ×2; neighbours 2 Pt at 2.60 Å, 4 Ga at 2.63–2.71 Å, 4 Dy at 3.09–3.65 Å
Ga ×2; neighbours 4 Ga at 2.59–2.70 Å, 2 Pt at 2.64 Å, 4 Dy at 3.13–3.53 Å
Ga ×2; neighbours 5 Ga at 2.46–2.65 Å, 5 Dy at 3.06–3.72 Å
Ga ×2; neighbours 4 Ga at 2.49–2.64 Å, 1 Pt at 2.54 Å, 5 Dy at 3.07–3.71 Å
Ga ×2; neighbours 4 Ga at 2.49–2.63 Å, 1 Pt at 2.51 Å, 5 Dy at 3.07–3.72 Å
Ga ×2; neighbours 4 Ga at 2.47–2.61 Å, 1 Pt at 2.54 Å, 5 Dy at 3.10–3.78 Å
Ga ×2; neighbours 4 Ga at 2.46–2.63 Å, 1 Pt at 2.49 Å, 5 Dy at 3.10–3.74 Å
Ga ×2; neighbours 4 Ga at 2.49–2.66 Å, 1 Pt at 2.56 Å, 5 Dy at 3.07–3.76 Å
Ga ×2; neighbours 5 Ga at 2.49–2.67 Å, 5 Dy at 3.05–3.73 Å
Ga ×2; neighbours 4 Ga at 2.47–2.62 Å, 1 Pt at 2.53 Å, 5 Dy at 3.07–3.71 Å
Ga ×2; neighbours 4 Ga at 2.69–2.90 Å, 2 Pt at 2.91 Å, 4 Dy at 3.03 Å
Ga ×2; neighbours 4 Ga at 2.68–2.72 Å, 4 Pt at 3.00–3.08 Å, 4 Dy at 3.01 Å
Ga ×2; neighbours 6 Ga at 2.60–2.73 Å, 4 Dy at 3.04–3.47 Å
Pt ×2; neighbours 8 Ga at 2.53–3.00 Å, 4 Dy at 3.07–3.47 Å
Pt ×2; neighbours 8 Ga at 2.49–3.08 Å, 4 Dy at 3.11–3.49 Å
Pt ×2; neighbours 8 Ga at 2.54–2.91 Å, 4 Dy at 3.06–3.54 Å
Volume 504.8 Å³ per formula unit, formation energy −0.718 eV/atom

---

Dy3Pt2Ga9
Space group Immm (No. 71), 28 atoms in the conventional cell
Cell: a = 4.171 Å, b = 9.884 Å, c = 12.152 Å
Dy ×2; neighbours 12 Ga at 3.16–3.18 Å, 4 Pt at 3.45 Å, 4 Dy at 3.89–4.17 Å
Dy ×4; neighbours 14 Ga at 3.02–3.70 Å, 2 Pt at 3.10 Å, 4 Dy at 3.89–4.37 Å
Ga ×2; neighbours 4 Ga at 2.69 Å, 4 Dy at 3.02 Å, 4 Pt at 3.03 Å
Ga ×8; neighbours 4 Ga at 2.48–2.64 Å, 1 Pt at 2.53 Å, 5 Dy at 3.06–3.70 Å
Ga ×8; neighbours 2 Pt at 2.62 Å, 4 Ga at 2.62–2.69 Å, 4 Dy at 3.08–3.60 Å
Pt ×4; neighbours 8 Ga at 2.53–3.03 Å, 4 Dy at 3.10–3.45 Å
Volume 250.5 Å³ per formula unit, formation energy −0.785 eV/atom

* * *

### DyRuGa3
Space group Pm-3m (No. 221), 15 atoms in the conventional cell
Cell: a = 6.350 Å
Dy ×3 at 0.0000 0.0000 0.5000; neighbours 10 Ga at 2.92–3.17 Å, 4 Ru at 3.17 Å, 8 Dy at 4.49 Å
Ga ×1 at 0.0000 0.0000 0.0000; neighbours 6 Dy at 3.17 Å
Ga ×8 at 0.7112 0.7112 0.2888; neighbours 3 Ru at 2.64 Å, 3 Ga at 2.68 Å, 3 Dy at 2.92 Å
Ru ×3 at 0.5000 0.5000 0.0000; neighbours 8 Ga at 2.64 Å, 4 Dy at 3.17 Å
Volume 85.3 Å³ per formula unit, formation energy -0.661 eV/atom
Same arrangement of atoms: ErOsGa3, HoRuGa3, TmRuGa3, GdRuGa3

### Dy2Ru3Ga9
Space group Cmcm (No. 63), 56 atoms in the conventional cell
Cell: a = 12.748 Å, b = 7.489 Å, c = 9.611 Å
Dy ×8 at 0.1621 0.8362 0.2500; neighbours 11 Ga at 3.00–3.14 Å, 6 Ru at 3.40–3.48 Å, 3 Dy at 4.13–4.36 Å
Ga ×4 at 0.0000 0.1303 0.2500; neighbours 2 Ru at 2.59 Å, 6 Ga at 2.70–2.74 Å, 2 Dy at 3.02 Å
Ga ×8 at 0.0000 0.3378 0.5607; neighbours 3 Ru at 2.60–2.62 Å, 5 Ga at 2.69–2.79 Å, 2 Dy at 3.05 Å
Ga ×8 at 0.8928 0.4471 0.2500; neighbours 2 Ru at 2.59 Å, 6 Ga at 2.73–2.79 Å, 2 Dy at 3.00–3.06 Å
Ga ×16 at 0.8357 0.8269 0.9234; neighbours 3 Ru at 2.52–2.57 Å, 5 Ga at 2.70–2.98 Å, 3 Dy at 3.02–3.14 Å
Ru ×4 at 0.0000 0.0000 0.5000; neighbours 8 Ga at 2.57–2.60 Å, 4 Dy at 3.40 Å
Ru ×8 at 0.1761 0.5000 0.5000; neighbours 8 Ga at 2.52–2.62 Å, 4 Dy at 3.40–3.48 Å
Volume 229.4 Å³ per formula unit, formation energy -0.620 eV/atom